# Crystal structure (computed, ±0.05 eV/atom)

Zn2MnH2SiO6
Space group P2_1/c (No. 14), 48 atoms in the conventional cell
Cell: a = 11.390 Å, b = 5.202 Å, c = 8.861 Å, β = 99.18 °
Mn ×4 at 0.3924 0.1416 0.0149; neighbours 4 O at 2.01–2.20 Å
Zn ×4 at 0.8908 0.3888 0.5831; neighbours 5 O at 1.96–2.24 Å
Zn ×4 at 0.6751 0.3524 0.8020; neighbours 4 O at 1.86–2.05 Å
Si ×4 at 0.1511 0.3334 0.6883; neighbours 4 O at 1.61–1.67 Å
H ×4 at 0.6232 0.1242 0.5515; neighbours 1 O at 0.99 Å
H ×4 at 0.9298 0.5840 0.1017; neighbours 1 O at 1.00 Å
O ×4 at 0.7538 0.4820 0.3802; neighbours 1 Si at 1.64 Å, 2 Zn at 2.03–2.24 Å, 1 Mn at 2.20 Å
O ×4 at 0.3289 0.5029 1.0000; neighbours 1 H at 0.99 Å, 1 Zn at 1.92 Å, 1 Mn at 2.01 Å
O ×4 at 0.9105 0.4842 0.1907; neighbours 1 H at 1.00 Å, 1 Si at 1.67 Å, 1 Zn at 2.16 Å
O ×4 at 0.1960 0.4305 0.2745; neighbours 1 Si at 1.61 Å, 2 Zn at 1.96–2.05 Å
O ×4 at 0.5604 0.3699 0.6277; neighbours 1 Zn at 1.86 Å, 2 Mn at 2.01 Å
O ×4 at 0.0514 0.2825 0.5379; neighbours 1 Si at 1.63 Å, 2 Zn at 2.01–2.18 Å
Volume 129.6 Å³ per formula unit, formation energy -1.924 eV/atom